Relaxed crystal structures (calculated, machine-learned potential, ±0.05 eV/atom)

Li15Pd2Bi4O20
Space group P1 (No. 1), 41 atoms in the conventional cell
Cell: a = 5.280 Å, b = 7.934 Å, c = 10.936 Å, α = 92.51 °, β = 103.69 °, γ = 104.49 °
Li ×1; neighbours 5 O at 1.96–2.44 Å
Li ×1; neighbours 5 O at 2.04–2.22 Å
Li ×1; neighbours 6 O at 1.95–2.41 Å
Li ×1; neighbours 5 O at 1.94–2.31 Å
Li ×1; neighbours 5 O at 1.98–2.33 Å
Li ×1; neighbours 5 O at 2.01–2.21 Å
Li ×1; neighbours 6 O at 2.08–2.43 Å
Li ×1; neighbours 5 O at 1.93–2.36 Å
Li ×1; neighbours 5 O at 1.95–2.29 Å
Li ×1; neighbours 5 O at 2.00–2.20 Å
Li ×1; neighbours 6 O at 2.00–2.44 Å
Li ×1; neighbours 5 O at 1.94–2.23 Å
Li ×1; neighbours 5 O at 2.01–2.18 Å
Li ×1; neighbours 6 O at 2.00–2.48 Å
Li ×1; neighbours 5 O at 1.95–2.47 Å
Bi ×1; neighbours 6 O at 2.00–2.14 Å
Bi ×1; neighbours 6 O at 1.99–2.25 Å
Bi ×1; neighbours 6 O at 2.02–2.15 Å
Bi ×1; neighbours 6 O at 2.00–2.17 Å
Pd ×1; neighbours 4 O at 1.98–2.04 Å
Pd ×1; neighbours 4 O at 1.88–2.03 Å
O ×1; neighbours 1 Pd at 1.98 Å, 3 Li at 2.12 Å, 1 Bi at 2.14 Å
O ×1; neighbours 1 Pd at 1.93 Å, 3 Li at 2.04–2.23 Å, 1 Bi at 2.17 Å
O ×1; neighbours 5 Li at 1.96–2.43 Å, 1 Bi at 2.00 Å
O ×1; neighbours 5 Li at 1.98–2.41 Å, 1 Bi at 2.02 Å
O ×1; neighbours 1 Pd at 1.88 Å, 2 Li at 2.01–2.09 Å, 1 Bi at 2.25 Å
O ×1; neighbours 5 Li at 1.95–2.48 Å, 1 Bi at 2.00 Å
O ×1; neighbours 4 Li at 2.07–2.33 Å, 2 Bi at 2.10–2.15 Å
O ×1; neighbours 1 Pd at 2.03 Å, 4 Li at 2.13–2.29 Å, 1 Bi at 2.14 Å
O ×1; neighbours 2 Li at 1.94 Å, 1 Pd at 1.98 Å, 1 Bi at 2.08 Å
O ×1; neighbours 5 Li at 1.95–2.19 Å, 1 Bi at 2.02 Å
O ×1; neighbours 5 Li at 1.93–2.20 Å, 1 Bi at 2.03 Å
O ×1; neighbours 1 Pd at 2.00 Å, 3 Li at 2.01–2.06 Å, 1 Bi at 2.13 Å
O ×1; neighbours 1 Pd at 2.02 Å, 4 Li at 2.10–2.36 Å, 1 Bi at 2.15 Å
O ×1; neighbours 3 Li at 2.05–2.47 Å, 2 Bi at 2.07 Å
O ×1; neighbours 4 Li at 2.05–2.47 Å, 2 Bi at 2.09–2.11 Å
O ×1; neighbours 1 Pd at 2.04 Å, 4 Li at 2.09–2.31 Å, 1 Bi at 2.14 Å
O ×1; neighbours 5 Li at 2.00–2.34 Å, 1 Bi at 2.02 Å
O ×1; neighbours 5 Li at 1.94–2.16 Å, 1 Bi at 2.02 Å
O ×1; neighbours 4 Li at 1.95–2.11 Å, 1 Bi at 1.99 Å
O ×1; neighbours 4 Li at 2.07–2.44 Å, 2 Bi at 2.10–2.11 Å
Volume 428.4 Å³ per formula unit, formation energy -1.610 eV/atom

Ta2O5
Space group Cmcm (No. 63), 28 atoms in the conventional cell
Cell: a = 3.809 Å, b = 9.913 Å, c = 10.247 Å
Ta ×8; neighbours 6 O at 1.82–2.22 Å
O ×4; neighbours 2 Ta at 1.91 Å
O ×8; neighbours 2 Ta at 1.82–2.09 Å
O ×8; neighbours 3 Ta at 1.98–2.22 Å
Volume 96.7 Å³ per formula unit, formation energy -2.977 eV/atom

MgNdTl2
Space group Fm-3m (No. 225), 16 atoms in the conventional cell
Cell: a = 7.421 Å
Nd ×4; neighbours 8 Tl at 3.21 Å, 6 Mg at 3.71 Å
Mg ×4; neighbours 8 Tl at 3.21 Å, 6 Nd at 3.71 Å
Tl ×8; neighbours 4 Nd at 3.21 Å, 4 Mg at 3.21 Å
Volume 102.2 Å³ per formula unit, formation energy -0.386 eV/atom

LuIn
Space group P4/mmm (No. 123), 2 atoms in the conventional cell
Cell: a = 3.345 Å, c = 4.326 Å
Lu ×1; neighbours 8 In at 3.21 Å, 6 Lu at 3.35–4.33 Å
In ×1; neighbours 8 Lu at 3.21 Å, 4 In at 3.35 Å
Volume 48.4 Å³ per formula unit, formation energy -0.505 eV/atom

CuH4C2NCl3O
Space group P-1 (No. 2), 24 atoms in the conventional cell
Cell: a = 6.155 Å, b = 6.678 Å, c = 9.578 Å, α = 109.63 °, β = 103.43 °, γ = 97.73 °
Cu ×2; neighbours 1 O at 2.02 Å, 4 Cl at 2.26–2.62 Å
H ×2; neighbours 1 C at 1.09 Å
H ×2; neighbours 1 C at 1.09 Å
H ×2; neighbours 1 C at 1.09 Å
H ×2; neighbours 1 C at 1.09 Å
C ×2; neighbours 2 H at 1.09 Å, 1 N at 1.27 Å
C ×2; neighbours 2 H at 1.09 Å, 1 O at 1.23 Å
N ×2; neighbours 1 C at 1.27 Å, 1 Cl at 1.74 Å
Cl ×2; neighbours 2 Cu at 2.26–2.62 Å
Cl ×2; neighbours 2 Cu at 2.29 Å
Cl ×2; neighbours 1 N at 1.74 Å
O ×2; neighbours 1 C at 1.23 Å, 1 Cu at 2.02 Å
Volume 175.4 Å³ per formula unit, formation energy -0.263 eV/atom

Na3Ca2Ta4P9O36
Space group P3c1 (No. 158), 108 atoms in the conventional cell
Cell: a = 8.700 Å, c = 22.309 Å
Na ×2; neighbours 6 O at 2.44–2.48 Å
Na ×2; neighbours 6 O at 2.36–2.59 Å
Na ×2; neighbours 6 O at 2.43–2.75 Å
Ca ×2; neighbours 6 O at 2.16–2.31 Å
Ca ×2; neighbours 6 O at 2.25 Å
Ta ×2; neighbours 6 O at 1.90–2.08 Å
Ta ×2; neighbours 6 O at 1.97–2.00 Å
Ta ×2; neighbours 6 O at 1.92–1.96 Å
Ta ×2; neighbours 6 O at 1.95–2.00 Å
P ×6; neighbours 4 O at 1.47–1.61 Å
P ×6; neighbours 4 O at 1.47–1.58 Å
P ×6; neighbours 4 O at 1.48–1.55 Å
O ×6; neighbours 1 P at 1.47 Å, 1 Ca at 2.16 Å
O ×6; neighbours 1 P at 1.61 Å, 1 Ta at 1.90 Å
O ×6; neighbours 1 P at 1.47 Å, 1 Ca at 2.26 Å
O ×6; neighbours 1 P at 1.58 Å, 1 Ta at 1.97 Å
O ×6; neighbours 1 P at 1.54 Å, 1 Ta at 1.92 Å
O ×6; neighbours 1 P at 1.55 Å, 1 Ta at 2.00 Å
O ×6; neighbours 1 P at 1.48 Å, 1 Ca at 2.31 Å, 1 Na at 2.44 Å
O ×6; neighbours 1 P at 1.54 Å, 1 Ta at 2.08 Å, 1 Na at 2.48 Å
O ×6; neighbours 1 P at 1.48 Å, 1 Ca at 2.25 Å, 1 Na at 2.36 Å
O ×6; neighbours 1 P at 1.55 Å, 1 Ta at 2.00 Å, 1 Na at 2.59 Å
O ×6; neighbours 1 P at 1.56 Å, 1 Ta at 1.96 Å, 1 Na at 2.75 Å
O ×6; neighbours 1 P at 1.58 Å, 1 Ta at 1.95 Å, 1 Na at 2.43 Å
Volume 731.1 Å³ per formula unit, formation energy -2.779 eV/atom

Yb3Cd
Space group Pm-3m (No. 221), 4 atoms in the conventional cell
Cell: a = 5.016 Å
Yb ×3; neighbours 4 Cd at 3.55 Å, 8 Yb at 3.55 Å
Cd ×1; neighbours 12 Yb at 3.55 Å
Volume 126.2 Å³ per formula unit, formation energy -0.094 eV/atom

SmAuCd
Space group P-62m (No. 189), 9 atoms in the conventional cell
Cell: a = 7.696 Å, c = 4.006 Å
Sm ×3; neighbours 5 Au at 3.08–3.13 Å, 6 Cd at 3.28–3.39 Å, 6 Sm at 4.01–4.05 Å
Cd ×3; neighbours 4 Au at 2.81–2.91 Å, 6 Sm at 3.28–3.39 Å, 2 Cd at 3.42 Å
Au ×2; neighbours 3 Cd at 2.91 Å, 6 Sm at 3.08 Å
Au ×1; neighbours 6 Cd at 2.81 Å, 3 Sm at 3.13 Å
Volume 68.5 Å³ per formula unit, formation energy -0.673 eV/atom